Mixtures of solids and their lowest-energy products at 0 K (computed, from a machine-learned potential)

MoCl4 + PdCl2: no products of lower energy found
3 TaBr5 + 5 Sm = 3 Ta + 5 SmBr3   -2403 ± 40 kJ/mol
AsBr3 + GaBr3: no products of lower energy found
2 AsI3 + 3 Pb = 2 As + 3 PbI2   -381 ± 20 kJ/mol
BaO + Np: no products of lower energy found
PtCl2 + LiCl: no products of lower energy found
PbS + La2S3: no products of lower energy found
3 PtTe2 + 4 Zr = ZrPt3 + 3 ZrTe2   -958 ± 50 kJ/mol
Bi2O3 + 3 Eu = EuBi2 + Eu2O3   -1321 ± 15 kJ/mol
PdF4 + AsF5: no products of lower energy found

* * *

Crystal structures of Mo2N5Cl9O (±3 kcal/mol)

a) P2_1, 445.3 Å³ per formula unit, energy above the lowest 104.2 kcal/mol; a = 7.743 Å, b = 12.574 Å, c = 9.148 Å, β = 90.0 °
   Mo: 5 Cl at 2.23–2.68 Å
   N: 0 to 1 O at 1.09 Å, 0 to 1 N at 1.10 Å
   Cl: 1 to 2 Mo at 2.23–2.68 Å
   O: 1 N at 1.09 Å
b) Cc, 429.4 Å³ per formula unit, energy above the lowest 0.0 kcal/mol; a = 11.080 Å, b = 13.538 Å, c = 12.192 Å, β = 110.1 °
   Mo: 5 Cl at 2.21–2.58 Å
   N: 0 to 1 N at 1.10 Å
   Cl: 1 to 2 Mo at 2.21–2.58 Å, 0 to 1 O at 1.54 Å
   O: 1 Cl at 1.54 Å

* * *

Mixtures of solids and their lowest-energy products at 0 K

MoCl4 + HfCl4: no products of lower energy found
SiTe2 + Ga2Te3 -> Si + Ga2Te5   -0.16 ± 0.3 eV
IrO2 + Zr -> Ir + ZrO2   -8.81 ± 0.08 eV
Dy2O3 + Pt: no products of lower energy found

* * *

Median bond lengths in relaxed crystals

Mo(V)–Cl: neighbours 6; average length, median 2.39 Å; average length, middle 80% 2.39–2.39 Å; crystals 4; example MoCl5.

* * *

Crystal structures of MoCl5 (±0.9 kcal/mol)

a) C2/m, 146.5 Å³ per formula unit, relative energy 0.0 kcal/mol; a = 16.998 Å, b = 17.527 Å, c = 5.934 Å, β = 96.0 °
   Mo: 6 Cl at 2.25–2.53 Å
   Cl: 1 to 2 Mo at 2.25–2.53 Å
b) P-1, 145.9 Å³ per formula unit, relative energy 0.0 kcal/mol; a = 5.956 Å, b = 6.504 Å, c = 8.953 Å, α = 108.4 °, β = 90.6 °, γ = 115.9 °
   Mo: 6 Cl at 2.25–2.53 Å
   Cl: 1 to 2 Mo at 2.25–2.53 Å
c) P2_1/c, 146.7 Å³ per formula unit, relative energy 0.2 kcal/mol; a = 9.244 Å, b = 11.314 Å, c = 11.852 Å, β = 108.8 °
   Mo: 6 Cl at 2.25–2.53 Å
   Cl: 1 to 2 Mo at 2.25–2.53 Å
d) Pnma, 146.6 Å³ per formula unit, relative energy 0.1 kcal/mol; a = 11.289 Å, b = 17.516 Å, c = 5.932 Å
   Mo: 6 Cl at 2.24–2.53 Å
   Cl: 1 to 2 Mo at 2.24–2.53 Å

* * *

Crystal structures of MgMo2Cl8O2 (±2 kcal/mol)

a) P1, 290.3 Å³ per formula unit, relative energy 1.0 kcal/mol; a = 6.287 Å, b = 7.068 Å, c = 7.097 Å, α = 104.9 °, β = 91.4 °, γ = 106.6 °
   Mg: 1 O at 2.10 Å, 5 Cl at 2.42–2.53 Å
   Mo: 1 O at 1.64–1.68 Å, 5 Cl at 2.28–2.99 Å
   Cl: 1 to 2 Mo at 2.28–2.99 Å, 0 to 1 Mg at 2.42–2.53 Å
   O: 1 Mo at 1.64–1.68 Å, 0 to 1 Mg at 2.10 Å

b) P-1, 292.3 Å³ per formula unit, relative energy 0.0 kcal/mol; a = 6.133 Å, b = 7.164 Å, c = 7.288 Å, α = 104.0 °, β = 93.2 °, γ = 108.1 °
   Mg: 6 Cl at 2.47–2.49 Å
   Mo: 1 O at 1.64 Å, 5 Cl at 2.28–3.05 Å
   Cl: 1 to 2 Mo at 2.28–3.05 Å, 0 to 1 Mg at 2.47–2.49 Å
   O: 1 Mo at 1.64 Å

c) P1, 279.8 Å³ per formula unit, relative energy 11.7 kcal/mol; a = 5.915 Å, b = 6.547 Å, c = 7.948 Å, α = 104.0 °, β = 109.7 °, γ = 90.6 °
   Mg: 1 O at 2.14 Å, 5 Cl at 2.40–2.79 Å
   Mo: 1 O at 1.65–1.69 Å, 5 Cl at 2.27–2.85 Å
   Cl: 1 to 2 Mo at 2.27–2.85 Å, 0 to 1 Mg at 2.40–2.79 Å
   O: 1 Mo at 1.65–1.69 Å, 0 to 1 Mg at 2.14 Å

* * *

Crystal structures of MgFe2Mo2Cl2O8 (±7 meV/atom)

a) C2/m, 245.6 Å³ per formula unit, relative energy 0 meV/atom; a = 9.899 Å, b = 9.818 Å, c = 5.056 Å, β = 91.1 °
   Mg (0.500, 0.000, 0.000): 4 O at 2.05 Å, 2 Cl at 2.50 Å
   Fe (0.249, 0.000, 0.690): 4 O at 2.01–2.14 Å, 2 Cl at 2.52–2.56 Å
   Mo (0.500, 0.243, 0.500): 4 O at 1.74–1.79 Å
   Cl (0.270, 0.000, 0.194): 1 Mg at 2.50 Å, 2 Fe at 2.52–2.56 Å
   O (0.618, 0.656, 0.666): 1 Mo at 1.74 Å, 1 Fe at 2.01 Å
   O (0.417, 0.864, 0.734): 1 Mo at 1.79 Å, 1 Mg at 2.05 Å, 1 Fe at 2.14 Å
b) C2/m, 250.7 Å³ per formula unit, relative energy 126 meV/atom; a = 9.727 Å, b = 10.389 Å, c = 4.964 Å, β = 91.6 °
   Mg (0.000, 0.000, 0.500): 4 O at 2.04 Å, 2 Cl at 2.55 Å
   Fe (0.744, 0.000, 0.749): 4 O at 2.01–2.22 Å, 2 Cl at 2.38–2.62 Å
   Mo (0.000, 0.262, 0.500): 4 O at 1.74–1.80 Å
   Cl (0.775, 0.000, 0.227): 2 Fe at 2.38–2.62 Å, 1 Mg at 2.55 Å
   O (0.106, 0.643, 0.706): 1 Mo at 1.74 Å, 1 Fe at 2.01 Å
   O (0.906, 0.853, 0.695): 1 Mo at 1.80 Å, 1 Mg at 2.04 Å, 1 Fe at 2.22 Å

* * *

Crystal structures of CoMoO4

a) P2/c, 64.3 Å³ per formula unit, energy above the lowest 0 meV/atom; a = 4.639 Å, b = 5.674 Å, c = 4.887 Å, β = 90.6 °
   Co: 6 O at 2.01–2.14 Å
   Mo: 6 O at 1.78–2.15 Å
   O: 1 to 2 Mo at 1.78–2.15 Å, 1 to 2 Co at 2.01–2.14 Å

b) C2/m, 74.6 Å³ per formula unit, energy above the lowest 7 meV/atom; a = 9.674 Å, b = 8.822 Å, c = 7.666 Å, β = 114.2 °
   Co: 6 O at 2.00–2.17 Å
   Mo: 6 O at 1.73–2.30 Å
   O: 1 to 3 Mo at 1.73–2.30 Å, 1 to 3 Co at 2.00–2.17 Å

* * *

Crystal structures of MoCo3 (±3 kJ/mol)

a) Pm-3m, 46.0 Å³ per formula unit, energy above the lowest 17.7 kJ/mol; a = 3.583 Å
   Co (0.000, 0.000, 0.500): 4 Mo at 2.53 Å, 8 Co at 2.53 Å
   Mo (0.500, 0.500, 0.500): 12 Co at 2.53 Å, 6 Mo at 3.58 Å

b) P-6m2, 48.5 Å³ per formula unit, energy above the lowest 82.4 kJ/mol; a = 2.607 Å, c = 8.231 Å
   Co (0.333, 0.667, 0.000): 12 Co at 2.46–2.61 Å
   Co (0.000, 0.000, 0.764): 9 Co at 2.46–2.61 Å, 3 Mo at 2.64 Å
   Mo (0.333, 0.667, 0.500): 6 Mo at 2.61 Å, 6 Co at 2.64 Å

c) P6_3/mmc, 45.8 Å³ per formula unit, energy above the lowest 0.0 kJ/mol; a = 5.090 Å, c = 4.082 Å
   Co (0.838, 0.676, 0.250): 8 Co at 2.47–2.62 Å, 4 Mo at 2.54 Å
   Mo (0.333, 0.667, 0.250): 12 Co at 2.54 Å, 6 Mo at 3.58 Å

* * *

Crystal structures of CoMo2S4 (±1.1 kcal/mol)

1) C2/c, 110.5 Å³ per formula unit, relative energy 0.0 kcal/mol
   Co: 6 S at 2.35–2.48 Å
   Mo: 6 S at 2.36–2.55 Å, 2 Mo at 2.73–2.83 Å
   Mo: 6 S at 2.35–2.58 Å, 1 Mo at 2.83 Å
   S: 1 Co at 2.35 Å, 3 Mo at 2.35–2.39 Å
   S: 2 Co at 2.46–2.48 Å, 3 Mo at 2.54 Å
   S: 2 Co at 2.43 Å, 3 Mo at 2.45–2.58 Å
   S: 3 Mo at 2.36–2.42 Å, 1 Co at 2.39 Å
2) C2/m, 108.5 Å³ per formula unit, relative energy 1.1 kcal/mol
   Co: 6 S at 2.34–2.41 Å
   Mo: 6 S at 2.37–2.56 Å, 2 Mo at 2.78 Å
   S: 1 Co at 2.34 Å, 3 Mo at 2.37 Å
   S: 2 Co at 2.41 Å, 3 Mo at 2.51–2.56 Å